## Lowest-energy products of mixtures of solids, 0 K (computed, machine-learned potential)

YbF3 + PtF4: no products of lower energy found
2 WO3 + 4 Ho2O3 = Ho2WO6 + Ho6WO12   -298 ± 40 kJ/mol
CrF3 + Bi: no products of lower energy found

---

UF6 + Co ⟶ CoF2 + UF4   -86 ± 4 kcal/mol
FeCl3 + Sc ⟶ Fe + ScCl3   -129 ± 2 kcal/mol
TiO2 + CoO ⟶ CoTiO3   -6 ± 1.9 kcal/mol
EuTe + Pr2Te3: no products of lower energy found
Tl2Te3 + 2 In2Te3 ⟶ In2Te5 + 2 TlInTe2   -14 ± 10 kcal/mol
Eu2O3 + Sr ⟶ 2 EuO + SrO   -28 ± 3 kcal/mol
2 V2O5 + As2O3 ⟶ V4As2O13   -21 ± 7 kcal/mol
Tb2O3 + 2 PbO2 ⟶ Pb2Tb2O7   -21 ± 4 kcal/mol
PbS + IrS2: no products of lower energy found
Rb2Te + CaTe: no products of lower energy found

---

Rb2Te + Tl: no products of lower energy found
As2O5 + 2 ReO2 ⟶ As2O3 + 2 ReO3   -0.79 ± 0.2 eV
4 GeSe + 4 PuSe2 ⟶ Ge + 3 GeSe2 + 2 Pu2Se3   -0.44 ± 0.8 eV